Relaxed crystal structure (computed, machine-learned potential, ±0.05 eV per atom)

NaZnHP2ClO7
Space group P4_12_12 (No. 92), 104 atoms in the conventional cell
Cell: a = 7.954 Å, c = 21.536 Å
Na ×4 at 0.7278 0.2722 0.7500; neighbours 6 O at 2.39–2.79 Å, 2 Cl at 2.85 Å
Na ×4 at 0.3804 0.6196 0.7500; neighbours 6 O at 2.35–2.45 Å
Zn ×8 at 0.5191 0.9467 0.6334; neighbours 4 O at 1.94–2.03 Å
P ×8 at 0.8864 0.0669 0.6402; neighbours 4 O at 1.51–1.62 Å
P ×8 at 0.3274 0.3305 0.6147; neighbours 4 O at 1.48–1.59 Å
H ×8 at 0.8137 0.2175 0.4616; neighbours 1 O at 0.98 Å
Cl ×8 at 0.6452 0.1022 0.5215; neighbours 1 Na at 2.85 Å
O ×8 at 0.2707 0.4026 0.6804; neighbours 1 H at 0.98 Å, 1 P at 1.59 Å, 1 Na at 2.45 Å
O ×8 at 0.8940 0.0399 0.5694; neighbours 1 P at 1.54 Å, 2 Na at 2.42–2.78 Å
O ×8 at 0.4473 0.4683 0.5861; neighbours 2 P at 1.58–1.62 Å
O ×8 at 0.9117 0.2449 0.6626; neighbours 1 P at 1.51 Å, 1 Zn at 1.97 Å, 1 Na at 2.39 Å
O ×8 at 0.3249 0.8300 0.6764; neighbours 1 P at 1.50 Å, 1 Zn at 2.03 Å, 1 Na at 2.35 Å
O ×8 at 0.7351 0.9925 0.6722; neighbours 1 P at 1.51 Å, 1 Zn at 1.94 Å, 1 Na at 2.79 Å
O ×8 at 0.4145 0.1688 0.6251; neighbours 1 P at 1.48 Å, 1 Zn at 1.96 Å
Volume 170.3 Å³ per formula unit, formation energy -25.71 eV per formula unit


Relaxed crystal structure (±5 kJ/mol per atom)

TiZn3
Space group P6_3/mmc (No. 194), 8 atoms in the conventional cell
Cell: a = 5.617 Å, c = 4.333 Å
Ti ×2 at 0.6667 0.3333 0.2500
Zn ×6 at 0.3295 0.1647 0.7500
Volume 59.2 Å³ per formula unit, formation energy -73 kJ/mol
Same arrangement of atoms: WOs3, Tm3Th, HoCd3, Lu3U